# Relaxed crystal structure (computed, ±0.05 eV per atom)

### CaAgBi
Space group P6_3mc (No. 186), 6 atoms in the conventional cell
Cell: a = 4.806 Å, c = 7.754 Å
Ca ×2 at 0.0000 0.0000 0.0232
Ag ×2 at 0.3333 0.6667 0.3369
Bi ×2 at 0.6667 0.3333 0.2396
Volume 77.5 Å³ per formula unit, formation energy -1.88 eV per formula unit

---

# AgBiO3 polymorphs (±3 kJ/mol)

1) R-3, 72.7 Å³ per formula unit, energy above the lowest 0.0 kJ/mol; a = 5.626 Å, c = 15.910 Å
   Ag (0.333, 0.667, 0.797): 6 O at 2.34–2.66 Å
   Bi (0.667, 0.333, 0.674): 6 O at 2.09–2.14 Å
   O (0.321, 0.045, 0.741): 2 Bi at 2.09–2.14 Å, 2 Ag at 2.34–2.66 Å
2) Cmmm, 72.0 Å³ per formula unit, energy above the lowest 15.9 kJ/mol; a = 7.749 Å, b = 11.243 Å, c = 3.305 Å
   Ag (0.000, 0.000, 0.500): 4 O at 2.12 Å
   Ag (0.500, 0.000, 0.500): 4 O at 2.55 Å
   Bi (0.750, 0.750, 0.000): 6 O at 2.12–2.16 Å
   O (0.193, 0.133, 0.500): 1 Ag at 2.12 Å, 2 Bi at 2.16 Å
   O (0.500, 0.173, 0.000): 2 Bi at 2.12 Å, 2 Ag at 2.55 Å

---

# Relaxed crystal structures (±1.2 kcal/mol per atom)

### Ag2BiSnSe4
Space group R3m (No. 160), 24 atoms in the conventional cell
Cell: a = 4.068 Å, c = 39.324 Å
Ag ×3 at 0.6667 0.3333 0.8268; neighbours 6 Se at 2.71–2.90 Å
Ag ×3 at 0.0000 0.0000 0.7583; neighbours 6 Se at 2.70–2.91 Å
Sn ×3 at 0.3333 0.6667 0.9097; neighbours 6 Se at 2.82–2.99 Å
Bi ×3 at 0.3333 0.6667 0.6711; neighbours 6 Se at 2.91–3.00 Å
Se ×3 at 0.3333 0.6667 0.7922; neighbours 6 Ag at 2.70–2.71 Å
Se ×3 at 0.6667 0.3333 0.7146; neighbours 3 Bi at 2.91 Å, 3 Ag at 2.91 Å
Se ×3 at 0.6667 0.3333 0.9569; neighbours 3 Sn at 2.99 Å, 3 Bi at 3.00 Å
Se ×3 at 0.0000 0.0000 0.8701; neighbours 3 Sn at 2.82 Å, 3 Ag at 2.90 Å
Volume 187.8 Å³ per formula unit, formation energy -42 kcal/mol

---

### LuAl
Space group Pbcm (No. 57), 16 atoms in the conventional cell
Cell: a = 5.718 Å, b = 11.137 Å, c = 5.496 Å
Lu ×4 at 0.8926 0.3305 0.7500; neighbours 8 Al at 2.97–3.47 Å, 7 Lu at 3.28–3.78 Å
Lu ×4 at 0.6576 0.0181 0.7500; neighbours 8 Al at 2.97–3.32 Å, 7 Lu at 3.31–3.78 Å
Al ×4 at 0.4277 0.2500 0.5000; neighbours 4 Al at 2.70–2.75 Å, 8 Lu at 3.12–3.47 Å
Al ×4 at 0.1542 0.0958 0.7500; neighbours 2 Al at 2.70 Å, 8 Lu at 2.97–3.23 Å
Volume 43.8 Å³ per formula unit, formation energy -21 kcal/mol

---

# Relaxed crystal structures (±0.7 kcal/mol per atom)

### AgBi5Nb4O18
Space group Cm (No. 8), 56 atoms in the conventional cell
Cell: a = 5.472 Å, b = 24.765 Å, c = 5.504 Å, β = 90.99 °
Nb ×4 at 0.7604 0.4140 0.5396; neighbours 6 O at 1.84–2.19 Å
Nb ×4 at 0.7598 0.0851 0.0432; neighbours 6 O at 1.85–2.17 Å
Ag ×2 at 0.2605 0.5000 0.5299; neighbours 8 O at 2.45–2.72 Å
Bi ×2 at 0.2855 0.0000 0.9945; neighbours 8 O at 2.17–2.73 Å
Bi ×4 at 0.2741 0.3001 0.4795; neighbours 6 O at 2.16–2.55 Å
Bi ×4 at 0.2255 0.1991 0.9781; neighbours 6 O at 2.17–2.55 Å
O ×4 at 0.4591 0.4310 0.7837; neighbours 2 Nb at 1.86–2.19 Å, 1 Ag at 2.45 Å, 1 Bi at 2.72 Å
O ×4 at 0.0346 0.0698 0.2819; neighbours 2 Nb at 1.91–2.02 Å, 1 Ag at 2.68 Å, 1 Bi at 2.73 Å
O ×2 at 0.3086 0.0000 0.5997; neighbours 2 Nb at 2.17 Å, 1 Bi at 2.18 Å, 1 Ag at 2.51 Å
O ×2 at 0.1746 0.5000 0.0814; neighbours 2 Nb at 2.17 Å, 1 Bi at 2.17 Å, 1 Ag at 2.50 Å
O ×4 at 0.9396 0.4152 0.8728; neighbours 2 Nb at 1.97–2.06 Å, 1 Bi at 2.36 Å
O ×4 at 0.5393 0.0912 0.3585; neighbours 2 Nb at 1.84–2.14 Å, 1 Ag at 2.72 Å
O ×4 at 0.9858 0.2510 0.7640; neighbours 4 Bi at 2.17–2.55 Å
O ×4 at 0.5129 0.2503 0.2651; neighbours 4 Bi at 2.16–2.55 Å
O ×4 at 0.6887 0.3411 0.5798; neighbours 1 Nb at 1.86 Å, 2 Bi at 2.41–2.54 Å
O ×4 at 0.8055 0.1591 0.0599; neighbours 1 Nb at 1.85 Å, 2 Bi at 2.53–2.55 Å
Volume 372.9 Å³ per formula unit, formation energy -1306 kcal/mol

---

### Ag2BiO3
Space group Pnn2 (No. 34), 24 atoms in the conventional cell
Cell: a = 5.983 Å, b = 6.266 Å, c = 9.558 Å
Ag ×4 at 0.9743 0.2489 0.2509; neighbours 3 O at 2.21–2.26 Å
Ag ×4 at 0.7460 0.5011 0.4948; neighbours 2 O at 2.12 Å
Bi ×2 at 0.0000 0.5000 0.8978; neighbours 6 O at 2.06–2.16 Å
Bi ×2 at 0.0000 0.0000 0.6060; neighbours 6 O at 2.30–2.34 Å
O ×4 at 0.8924 0.7130 0.7480; neighbours 2 Bi at 2.06–2.34 Å, 1 Ag at 2.21 Å
O ×4 at 0.6963 0.3230 0.9345; neighbours 2 Ag at 2.13–2.25 Å, 2 Bi at 2.16–2.30 Å
O ×4 at 0.3284 0.8169 0.5549; neighbours 2 Ag at 2.12–2.26 Å, 2 Bi at 2.15–2.33 Å
Volume 89.6 Å³ per formula unit, formation energy -82 kcal/mol